Crystal structures (calculated, ±5 kJ/mol per atom)

### Mo6H24C8N2O19
Space group P-3c1 (No. 165), 118 atoms in the conventional cell
Cell: a = 9.974 Å, c = 14.020 Å
Mo ×12; neighbours 6 O at 1.69–2.32 Å
H ×12; neighbours 1 C at 1.09 Å
H ×12; neighbours 1 C at 1.09 Å
H ×12; neighbours 1 C at 1.09 Å
H ×12; neighbours 1 C at 1.09 Å
C ×12; neighbours 3 H at 1.09 Å, 1 N at 1.49 Å
C ×4; neighbours 3 H at 1.09 Å, 1 N at 1.49 Å
N ×4; neighbours 4 C at 1.49 Å
O ×12; neighbours 1 Mo at 1.69 Å
O ×12; neighbours 2 Mo at 1.85–2.02 Å
O ×12; neighbours 2 Mo at 1.83–2.01 Å
O ×2; neighbours 6 Mo at 2.32 Å
Volume 604.0 Å³ per formula unit, formation energy -5391 kJ/mol

### Mo2H12C4N2O15
Space group P2_1/c (No. 14), 70 atoms in the conventional cell
Cell: a = 7.458 Å, b = 14.288 Å, c = 6.675 Å, β = 93.89 °
Mo ×4; neighbours 6 O at 1.70–2.28 Å
H ×4; neighbours 1 O at 0.98 Å
H ×4; neighbours 1 N at 1.02 Å
H ×4; neighbours 1 O at 0.98 Å
H ×4; neighbours 1 N at 1.02 Å
H ×4; neighbours 1 N at 1.02 Å
H ×4; neighbours 1 N at 1.02 Å
C ×4; neighbours 2 O at 1.21–1.30 Å, 1 C at 1.55 Å
C ×4; neighbours 2 O at 1.23–1.28 Å, 1 C at 1.55 Å
N ×4; neighbours 4 H at 1.02 Å
O ×4; neighbours 1 C at 1.28 Å, 1 Mo at 2.20 Å
O ×4; neighbours 2 H at 0.98 Å, 1 Mo at 2.28 Å
O ×4; neighbours 1 C at 1.23 Å
O ×4; neighbours 1 Mo at 1.70 Å
O ×4; neighbours 1 Mo at 1.70 Å
O ×4; neighbours 1 C at 1.21 Å
O ×4; neighbours 1 C at 1.30 Å, 1 Mo at 2.09 Å
O ×2; neighbours 2 Mo at 1.88 Å
Volume 354.8 Å³ per formula unit, formation energy -4013 kJ/mol

Crystal structures (±0.05 eV/atom)

Mo2H12C4N2O15
Space group P2_1/c (No. 14), 70 atoms in the conventional cell
Cell: a = 9.122 Å, b = 15.990 Å, c = 5.721 Å, β = 92.94 °
Mo ×4 at 0.4349 0.0936 0.6638; neighbours 6 O at 1.68–2.33 Å
H ×4 at 0.9985 0.8735 0.5465; neighbours 1 C at 1.09 Å
H ×4 at 0.1885 0.6973 0.2807
H ×4 at 0.4018 0.2009 0.2652; neighbours 1 O at 0.98 Å
H ×4 at 0.8070 0.4507 0.4254; neighbours 1 N at 1.05 Å
H ×4 at 0.2504 0.8238 0.7241
H ×4 at 0.4218 0.3912 0.6747; neighbours 1 O at 0.97 Å
C ×4 at 0.1751 0.2919 0.1336; neighbours 2 O at 1.21–1.31 Å, 1 C at 1.52 Å
C ×4 at 0.8832 0.6293 0.9876; neighbours 1 H at 1.09 Å, 1 O at 1.22 Å, 1 C at 1.52 Å
N ×4 at 0.8763 0.4237 0.3055; neighbours 1 H at 1.05 Å, 1 O at 1.21 Å
O ×4 at 0.2023 0.0718 0.4875; neighbours 1 C at 1.22 Å, 1 Mo at 2.33 Å
O ×4 at 0.4459 0.1466 0.3046; neighbours 2 H at 0.97 Å, 1 Mo at 2.23 Å
O ×4 at 0.9965 0.4132 0.4015; neighbours 1 N at 1.21 Å
O ×4 at 0.6334 0.9502 0.0909; neighbours 1 Mo at 1.71 Å
O ×4 at 0.5880 0.3572 0.2658; neighbours 1 Mo at 1.68 Å
O ×4 at 0.0981 0.2322 0.1684; neighbours 1 C at 1.21 Å
O ×4 at 0.6843 0.7033 0.8083; neighbours 1 C at 1.31 Å, 1 Mo at 2.07 Å
O ×2 at 0.5000 0.5000 0.0000; neighbours 2 Mo at 1.88 Å
Volume 416.7 Å³ per formula unit, formation energy -0.832 eV/atom

MoH17C5N4O4
Space group P1 (No. 1), 124 atoms in the conventional cell
Cell: a = 10.402 Å, b = 11.056 Å, c = 11.069 Å, α = 90.61 °, β = 93.34 °, γ = 90.69 °
Mo: neighbours 3 to 4 O at 1.76–1.79 Å, 0 to 1 N at 2.27 Å
H: neighbours 0 to 1 C at 1.08 Å, 0 to 1 N at 1.01–1.03 Å
C: neighbours 0 to 3 H at 1.08 Å, 0 to 3 N at 1.32–1.50 Å, 0 to 1 O at 1.13 Å
N: neighbours 1 to 4 C at 1.32–1.50 Å, 0 to 2 H at 1.01–1.03 Å, 0 to 1 Mo at 2.27 Å
O: neighbours 0 to 1 Mo at 1.76–1.79 Å, 0 to 1 C at 1.13 Å
Volume 317.7 Å³ per formula unit, formation energy -0.453 eV/atom

MoH12C2N6O4
Space group P2_1/m (No. 11), 50 atoms in the conventional cell
Cell: a = 6.476 Å, b = 7.021 Å, c = 10.454 Å, β = 98.47 °
Mo ×2 at 0.7691 0.2500 0.2589; neighbours 4 O at 1.76–1.78 Å
H ×4 at 0.2975 0.3729 0.6197; neighbours 1 N at 1.02 Å
H ×4 at 0.6050 0.5378 0.6233; neighbours 1 N at 1.02 Å
H ×4 at 0.8406 0.4239 0.6213; neighbours 1 N at 1.02 Å
H ×4 at 0.1044 0.3729 0.8268; neighbours 1 N at 1.01 Å
H ×4 at 0.2346 0.5384 0.0154; neighbours 1 N at 1.02 Å
H ×4 at 0.3233 0.4056 0.1549; neighbours 1 N at 1.01 Å
C ×2 at 0.5818 0.2500 0.6113; neighbours 3 N at 1.33 Å
C ×2 at 0.2012 0.2500 0.0023; neighbours 3 N at 1.33 Å
N ×2 at 0.3762 0.2500 0.6092; neighbours 2 H at 1.02 Å, 1 C at 1.33 Å
N ×4 at 0.6825 0.4151 0.6098; neighbours 2 H at 1.02 Å, 1 C at 1.33 Å
N ×2 at 0.1171 0.2500 0.8785; neighbours 2 H at 1.01 Å, 1 C at 1.33 Å
N ×4 at 0.2391 0.4137 0.0656; neighbours 2 H at 1.01 Å, 1 C at 1.33 Å
O ×2 at 0.5099 0.2500 0.2972; neighbours 1 Mo at 1.78 Å
O ×2 at 0.7546 0.2500 0.0898; neighbours 1 Mo at 1.76 Å
O ×4 at 0.8975 0.4596 0.3212; neighbours 1 Mo at 1.77 Å
Volume 235.1 Å³ per formula unit, formation energy -0.625 eV/atom

Mo12H24C6PN3O40
Space group R-3 (No. 148), 516 atoms in the conventional cell
Cell: a = 16.363 Å, c = 25.083 Å
Mo ×18 at 0.1173 0.4419 0.4266
Mo ×18 at 0.4018 0.8178 0.0123
Mo ×18 at 0.1946 0.5914 0.5507
Mo ×18 at 0.3363 0.8841 0.8993
P ×6 at 0.3333 0.6667 0.4329
H ×18 at 0.4600 0.5406 0.1647
H ×18 at 0.5308 0.5597 0.3060
H ×18 at 0.6546 0.7649 0.0331
H ×18 at 0.5553 0.7133 0.1140
H ×18 at 0.5478 0.4602 0.3020
H ×18 at 0.2087 0.2962 0.1140
H ×18 at 0.9438 0.5099 0.2132
H ×18 at 0.3925 0.8714 0.2244
C ×18 at 0.5821 0.7863 0.1255
C ×18 at 0.5101 0.0150 0.2891
N ×18 at 0.5103 0.4984 0.2301
O ×18 at 0.2919 0.4347 0.3575
O ×18 at 0.9451 0.4660 0.1096
O ×18 at 0.9789 0.8116 0.1671
O ×18 at 0.3852 0.6164 0.9206
O ×18 at 0.6134 0.3881 0.2449
O ×18 at 0.1362 0.5654 0.0740
O ×18 at 0.3274 0.3141 0.2326
O ×18 at 0.9963 0.1760 0.1636
O ×18 at 0.0953 0.5532 0.4177
O ×18 at 0.8892 0.4479 0.4022
O ×18 at 0.3104 0.8634 0.3548
O ×18 at 0.2818 0.7209 0.0192
O ×18 at 0.3454 0.3273 0.1074
O ×6 at 0.3333 0.6667 0.4940
Volume 969.4 Å³ per formula unit, formation energy -1.347 eV/atom

Mo12H24C6PN3O40
Space group P1 (No. 1), 172 atoms in the conventional cell
Cell: a = 12.608 Å, b = 12.613 Å, c = 12.615 Å, α = 80.70 °, β = 80.82 °, γ = 80.72 °
Mo: neighbours 6 O at 1.68–2.46 Å
P: neighbours 4 O at 1.53 Å
H: neighbours 0 to 1 N at 1.02 Å, 0 to 1 C at 1.08 Å
C: neighbours 3 H at 1.08 Å, 1 N at 1.48 Å
N: neighbours 2 H at 1.02 Å, 2 C at 1.48 Å
O: neighbours 1 to 3 Mo at 1.68–2.46 Å, 0 to 1 P at 1.53 Å
Volume 967.7 Å³ per formula unit, formation energy -1.346 eV/atom

Mo12H24SiC6N3O40
Space group P-1 (No. 2), 172 atoms in the conventional cell
Cell: a = 12.589 Å, b = 12.599 Å, c = 12.600 Å, α = 80.98 °, β = 80.22 °, γ = 80.43 °
Si: neighbours 4 O at 1.63 Å
Mo: neighbours 6 O at 1.68–2.38 Å
H: neighbours 0 to 1 N at 1.02 Å, 0 to 1 C at 1.08 Å
C: neighbours 3 H at 1.08 Å, 1 N at 1.48 Å
N: neighbours 2 H at 1.02 Å, 2 C at 1.48 Å
O: neighbours 0 to 1 Si at 1.63 Å, 1 to 3 Mo at 1.68–2.38 Å
Volume 962.5 Å³ per formula unit, formation energy -1.330 eV/atom

MoH36Si4C12N2O2
Space group Pnma (No. 62), 228 atoms in the conventional cell
Cell: a = 10.696 Å, b = 17.634 Å, c = 12.795 Å
Si ×8 at 0.8035 0.5850 0.5485; neighbours 1 O at 1.66 Å, 3 C at 1.86 Å
Si ×4 at 0.3991 0.7500 0.6156; neighbours 1 N at 1.77 Å, 3 C at 1.86 Å
Si ×4 at 0.4205 0.7500 0.3708; neighbours 1 N at 1.77 Å, 3 C at 1.86 Å
Mo ×4 at 0.6651 0.7500 0.5221; neighbours 2 N at 1.65–1.94 Å, 2 O at 1.90 Å
H ×8 at 0.0261 0.5685 0.5010; neighbours 1 C at 1.09 Å
H ×8 at 0.0095 0.6346 0.6035; neighbours 1 C at 1.09 Å
H ×8 at 0.9749 0.6615 0.4734; neighbours 1 C at 1.09 Å
H ×8 at 0.7880 0.4984 0.3978; neighbours 1 C at 1.09 Å
H ×8 at 0.7446 0.5914 0.3619; neighbours 1 C at 1.09 Å
H ×8 at 0.6392 0.5337 0.4322; neighbours 1 C at 1.09 Å
H ×8 at 0.8309 0.4581 0.6291; neighbours 1 C at 1.09 Å
H ×8 at 0.6921 0.5019 0.6726; neighbours 1 C at 1.09 Å
H ×8 at 0.8373 0.5301 0.7245; neighbours 1 C at 1.09 Å
H ×4 at 0.4530 0.7500 0.7994; neighbours 1 C at 1.09 Å
H ×8 at 0.5698 0.6997 0.7312; neighbours 1 C at 1.09 Å
H ×8 at 0.2646 0.6576 0.7046; neighbours 1 C at 1.09 Å
H ×8 at 0.3632 0.6125 0.6129; neighbours 1 C at 1.09 Å
H ×8 at 0.2270 0.6599 0.5702; neighbours 1 C at 1.09 Å
H ×4 at 0.2144 0.7500 0.2946; neighbours 1 C at 1.09 Å
H ×8 at 0.2069 0.6998 0.4134; neighbours 1 C at 1.09 Å
H ×8 at 0.4241 0.6622 0.2228; neighbours 1 C at 1.09 Å
H ×8 at 0.4405 0.6120 0.3416; neighbours 1 C at 1.09 Å
H ×8 at 0.5704 0.6603 0.2877; neighbours 1 C at 1.09 Å
C ×8 at 0.9689 0.6152 0.5300; neighbours 3 H at 1.09 Å, 1 Si at 1.86 Å
C ×8 at 0.7377 0.5489 0.4236; neighbours 3 H at 1.09 Å, 1 Si at 1.86 Å
C ×8 at 0.7901 0.5122 0.6531; neighbours 3 H at 1.09 Å, 1 Si at 1.86 Å
C ×4 at 0.5103 0.7500 0.7286; neighbours 3 H at 1.09 Å, 1 Si at 1.87 Å
C ×8 at 0.3039 0.6620 0.6259; neighbours 3 H at 1.09 Å, 1 Si at 1.86 Å
C ×4 at 0.2459 0.7500 0.3758; neighbours 3 H at 1.09 Å, 1 Si at 1.87 Å
C ×8 at 0.4695 0.6629 0.2994; neighbours 3 H at 1.09 Å, 1 Si at 1.86 Å
N ×4 at 0.7245 0.7500 0.4027; neighbours 1 Mo at 1.65 Å
N ×4 at 0.4859 0.7500 0.4982; neighbours 2 Si at 1.77 Å, 1 Mo at 1.94 Å
O ×8 at 0.7217 0.6599 0.5877; neighbours 1 Si at 1.66 Å, 1 Mo at 1.90 Å
Volume 603.3 Å³ per formula unit, formation energy -0.343 eV/atom

Mo3H20C8N2S13
Space group Cm (No. 8), 92 atoms in the conventional cell
Cell: a = 11.840 Å, b = 18.717 Å, c = 5.592 Å, β = 101.50 °
Mo ×2 at 0.6413 0.5000 0.2278; neighbours 7 S at 2.34–2.58 Å, 2 Mo at 2.74 Å
Mo ×4 at 0.9369 0.0729 0.1313; neighbours 7 S at 2.35–2.49 Å, 2 Mo at 2.73 Å
H ×4 at 0.9814 0.7090 0.1393; neighbours 1 C at 1.09 Å
H ×4 at 0.8827 0.6275 0.6524; neighbours 1 C at 1.09 Å
H ×4 at 0.1333 0.5563 0.4577; neighbours 1 C at 1.08 Å
H ×4 at 0.1036 0.6506 0.1584; neighbours 1 C at 1.09 Å
H ×4 at 0.8571 0.6963 0.4252; neighbours 1 C at 1.08 Å
H ×4 at 0.0438 0.5532 0.6833; neighbours 1 C at 1.09 Å
H ×4 at 0.0996 0.7152 0.3913; neighbours 1 C at 1.09 Å
H ×4 at 0.9782 0.7024 0.6689; neighbours 1 C at 1.09 Å
H ×4 at 0.1402 0.6255 0.6778; neighbours 1 C at 1.09 Å
H ×4 at 0.8502 0.6113 0.1145; neighbours 1 C at 1.09 Å
C ×4 at 0.9221 0.5790 0.2078; neighbours 1 H at 1.09 Å, 1 N at 1.50 Å, 1 S at 1.72 Å
C ×4 at 0.0485 0.6792 0.2598; neighbours 3 H at 1.09 Å, 1 N at 1.49 Å
C ×4 at 0.9221 0.6659 0.5483; neighbours 3 H at 1.08 Å, 1 N at 1.50 Å
C ×4 at 0.0841 0.5869 0.5662; neighbours 3 H at 1.08 Å, 1 N at 1.48 Å
S ×2 at 0.7866 0.5000 0.5989; neighbours 1 S at 2.17 Å, 1 Mo at 2.42 Å
S ×4 at 0.8549 0.1574 0.3691; neighbours 1 S at 2.07 Å, 1 Mo at 2.39 Å
S ×2 at 0.8624 0.5000 0.2767; neighbours 2 C at 1.72 Å, 1 S at 2.17 Å, 1 Mo at 2.58 Å
S ×4 at 0.8292 0.1831 0.0015; neighbours 1 S at 2.07 Å, 1 Mo at 2.46 Å
S ×2 at 0.2583 0.5000 0.0808; neighbours 1 S at 2.04 Å, 2 Mo at 2.49 Å
S ×4 at 0.1270 0.8675 0.2503; neighbours 1 S at 2.04 Å, 2 Mo at 2.48 Å
S ×2 at 0.3407 0.5000 0.7943; neighbours 1 S at 2.04 Å, 2 Mo at 2.42 Å
S ×4 at 0.5914 0.4107 0.9092; neighbours 1 S at 2.04 Å, 2 Mo at 2.43 Å
S ×2 at 0.5025 0.5000 0.4723; neighbours 3 Mo at 2.34 Å
N ×4 at 0.9926 0.6259 0.3980; neighbours 4 C at 1.48–1.50 Å
Volume 607.2 Å³ per formula unit, formation energy -0.126 eV/atom